## Crystal structures (calculated, from a machine-learned potential, ±3 kJ/mol per atom)

TlBiF4
Space group P4/mmm (No. 123), 6 atoms in the conventional cell
Cell: a = 3.962 Å, c = 6.581 Å
Tl ×1 at 0.0000 0.0000 0.0000; neighbours 8 F at 2.81 Å
Bi ×1 at 0.5000 0.5000 0.5000; neighbours 8 F at 2.37 Å
F ×4 at 0.5000 0.0000 0.6976; neighbours 2 Bi at 2.37 Å, 2 Tl at 2.81 Å
Volume 103.3 Å³ per formula unit, formation energy -1231 kJ/mol

---

K3Fe5P6O24
Space group C2/c (No. 15), 152 atoms in the conventional cell
Cell: a = 6.445 Å, b = 30.922 Å, c = 10.647 Å, β = 90.02 °
K ×4 at 0.0000 0.0595 0.7500; neighbours 8 O at 2.89–3.44 Å
K ×8 at 0.1485 0.3615 0.9872; neighbours 8 O at 2.58–3.21 Å
Fe ×8 at 0.7523 0.0501 0.0774; neighbours 5 O at 1.88–2.01 Å
Fe ×4 at 0.0000 0.1928 0.2500; neighbours 6 O at 1.90–2.08 Å
Fe ×4 at 0.0000 0.1898 0.7500; neighbours 6 O at 1.93–2.09 Å
Fe ×4 at 0.2500 0.2500 0.5000; neighbours 6 O at 1.95–2.03 Å
P ×8 at 0.6468 0.3512 0.9987; neighbours 4 O at 1.52–1.54 Å
P ×8 at 0.2474 0.0307 0.1231; neighbours 4 O at 1.52–1.54 Å
P ×4 at 0.0000 0.2815 0.2500; neighbours 4 O at 1.51–1.58 Å
P ×4 at 0.0000 0.2787 0.7500; neighbours 4 O at 1.51–1.58 Å
O ×8 at 0.9877 0.1472 0.8821; neighbours 1 P at 1.54 Å, 1 Fe at 1.93 Å, 2 K at 2.74–3.06 Å
O ×8 at 0.2477 0.4849 0.4334; neighbours 1 P at 1.54 Å, 1 Fe at 1.88 Å, 1 K at 2.89 Å
O ×8 at 0.2259 0.3925 0.5078; neighbours 1 P at 1.52 Å, 1 Fe at 1.93 Å, 1 K at 2.60 Å
O ×8 at 0.5633 0.4438 0.5702; neighbours 1 P at 1.53 Å, 1 Fe at 2.01 Å, 2 K at 3.21–3.44 Å
O ×8 at 0.5550 0.0557 0.4062; neighbours 1 P at 1.52 Å, 1 Fe at 2.00 Å, 1 K at 2.77 Å
O ×8 at 0.9613 0.2480 0.1411; neighbours 1 P at 1.58 Å, 2 Fe at 2.03–2.08 Å
O ×8 at 0.2753 0.4777 0.7348; neighbours 1 P at 1.54 Å, 1 Fe at 1.89 Å, 1 K at 2.92 Å
O ×8 at 0.7060 0.1876 0.9970; neighbours 1 P at 1.53 Å, 1 Fe at 1.95 Å, 1 K at 2.75 Å
O ×8 at 0.5052 0.3475 0.8847; neighbours 1 P at 1.52 Å, 1 Fe at 1.90 Å, 1 K at 2.58 Å
O ×8 at 0.6889 0.1912 0.7219; neighbours 1 P at 1.51 Å, 1 Fe at 2.03 Å, 1 K at 2.99 Å
O ×8 at 0.3113 0.1939 0.2241; neighbours 1 P at 1.51 Å, 1 Fe at 2.03 Å, 1 K at 2.84 Å
O ×8 at 0.4625 0.2547 0.3594; neighbours 1 P at 1.58 Å, 2 Fe at 2.03–2.09 Å
Volume 530.5 Å³ per formula unit, formation energy -8555 kJ/mol

* * *

## Crystal structures (±5 kJ/mol per atom)

Ba3CN3
Space group P-1 (No. 2), 14 atoms in the conventional cell
Cell: a = 5.561 Å, b = 7.449 Å, c = 7.887 Å, α = 64.10 °, β = 80.44 °, γ = 89.97 °
Ba ×2 at 0.7477 0.3915 0.6950
Ba ×2 at 0.7350 0.9099 0.3865
Ba ×2 at 0.7638 0.7113 0.9275
C ×2 at 0.2476 0.6121 0.6794
N ×2 at 0.2468 0.4230 0.6882
N ×2 at 0.0878 0.7465 0.5809
N ×2 at 0.4100 0.6671 0.7701
Volume 144.4 Å³ per formula unit, formation energy -414 kJ/mol

---

Ba2Ti2O5
Space group Imma (No. 74), 36 atoms in the conventional cell
Cell: a = 5.739 Å, b = 15.878 Å, c = 5.705 Å
Ba ×8 at 0.5000 0.6184 0.9988
Ti ×4 at 0.0000 0.5000 0.0000
Ti ×4 at 0.0000 0.7500 0.0323
O ×8 at 0.2500 0.9973 0.2500
O ×8 at 0.0000 0.6293 0.9838
O ×4 at 0.2500 0.7500 0.2500
Volume 130.0 Å³ per formula unit, formation energy -2721 kJ/mol

---

Li2ZnNb4O12
Space group P1 (No. 1), 57 atoms in the conventional cell
Cell: a = 7.526 Å, b = 7.557 Å, c = 11.665 Å, α = 104.95 °, β = 92.51 °, γ = 93.80 °
Li ×1 at 0.2191 0.0461 0.5246
Li ×1 at 0.2177 0.3834 0.1869
Li ×1 at 0.7148 0.8678 0.1845
Li ×1 at 0.2148 0.2032 0.8512
Li ×1 at 0.2152 0.5399 0.5211
Li ×1 at 0.2180 0.7095 0.8547
Nb ×1 at 0.4874 0.1542 0.3304
Nb ×1 at 0.0045 0.1709 0.3313
Nb ×1 at 0.5028 0.3338 0.6700
Nb ×1 at 0.4985 0.6566 0.3382
Nb ×1 at 0.0042 0.3386 0.6645
Nb ×1 at 0.0048 0.6781 0.3305
Nb ×1 at 0.4947 0.4973 0.9987
Nb ×1 at 0.4962 0.8302 0.6674
Nb ×1 at 0.0008 0.5007 0.9947
Nb ×1 at 0.9978 0.8361 0.6629
Nb ×1 at 0.5048 0.0028 0.0008
Nb ×1 at 0.0112 0.0075 0.0044
Zn ×1 at 0.7216 0.0429 0.5164
Zn ×1 at 0.7266 0.3744 0.1894
Zn ×1 at 0.7264 0.7112 0.8552
O ×1 at 0.5866 0.2535 0.0350
O ×1 at 0.0834 0.1314 0.1600
O ×1 at 0.7658 0.1819 0.2768
O ×1 at 0.2582 0.0951 0.3642
O ×1 at 0.2639 0.4295 0.0279
O ×1 at 0.9596 0.1562 0.4897
O ×1 at 0.9602 0.4913 0.1546
O ×1 at 0.4591 0.0398 0.6146
O ×1 at 0.4595 0.3688 0.2773
O ×1 at 0.5741 0.2602 0.4862
O ×1 at 0.5812 0.6135 0.1553
O ×1 at 0.0870 0.0799 0.6918
O ×1 at 0.0807 0.4150 0.3638
O ×1 at 0.0798 0.7413 0.0164
O ×1 at 0.7657 0.2672 0.6819
O ×1 at 0.7669 0.5927 0.3472
O ×1 at 0.7696 0.9267 0.0241
O ×1 at 0.2683 0.0110 0.9443
O ×1 at 0.2685 0.3432 0.6080
O ×1 at 0.2653 0.6629 0.2812
O ×1 at 0.9744 0.2062 0.9475
O ×1 at 0.9770 0.5467 0.6150
O ×1 at 0.9490 0.8774 0.2786
O ×1 at 0.4506 0.3292 0.8230
O ×1 at 0.4529 0.6617 0.4932
O ×1 at 0.4765 0.9942 0.1559
O ×1 at 0.5859 0.5837 0.7008
O ×1 at 0.5854 0.9091 0.3608
O ×1 at 0.0855 0.4479 0.8234
O ×1 at 0.0821 0.7897 0.4895
O ×1 at 0.7632 0.5208 0.9432
O ×1 at 0.7637 0.8589 0.6093
O ×1 at 0.2638 0.7676 0.6958
O ×1 at 0.9575 0.8267 0.8206
O ×1 at 0.4593 0.7065 0.9455
O ×1 at 0.5818 0.9356 0.8249
Volume 212.8 Å³ per formula unit, formation energy -4928 kJ/mol

---

Zn7Ga22Te40
Space group P1 (No. 1), 69 atoms in the conventional cell
Cell: a = 4.097 Å, b = 4.130 Å, c = 114.288 Å, α = 90.34 °, β = 90.58 °, γ = 90.33 °
Zn: neighbours 3 to 4 Te at 2.53–2.75 Å
Ga: neighbours 5 to 6 Te at 2.69–3.25 Å
Te: neighbours 0 to 4 Zn at 2.53–2.75 Å, 0 to 4 Te at 2.77–3.27 Å, 0 to 6 Ga at 2.69–3.25 Å
Volume 1933.8 Å³ per formula unit, formation energy -1408 kJ/mol

---

Sr4Ca4Co7FeO20
Space group P1 (No. 1), 144 atoms in the conventional cell
Cell: a = 10.677 Å, b = 11.041 Å, c = 17.151 Å, α = 108.77 °, β = 108.10 °, γ = 90.02 °
Sr: neighbours 9 O at 2.39–3.26 Å
Ca: neighbours 8 to 9 O at 2.26–3.15 Å
Fe: neighbours 4 O at 1.84–1.91 Å
Co: neighbours 4 to 6 O at 1.79–2.35 Å
O: neighbours 0 to 2 Co at 1.79–2.35 Å, 0 to 4 Ca at 2.26–3.15 Å, 0 to 4 Sr at 2.39–3.26 Å, 0 to 2 Fe at 1.84–1.91 Å
Volume 452.1 Å³ per formula unit, formation energy -7510 kJ/mol

---

MgTi2
Space group P2_1/m (No. 11), 24 atoms in the conventional cell
Cell: a = 7.972 Å, b = 4.741 Å, c = 12.066 Å, β = 100.75 °
Mg ×2 at 0.7263 0.7500 0.4077
Mg ×2 at 0.7278 0.7500 0.1490
Mg ×2 at 0.3775 0.7500 0.2331
Mg ×2 at 0.3926 0.7500 0.7358
Ti ×2 at 0.7344 0.7500 0.9067
Ti ×2 at 0.7354 0.7500 0.6530
Ti ×2 at 0.9465 0.2500 0.9335
Ti ×2 at 0.9400 0.2500 0.6802
Ti ×2 at 0.9522 0.2500 0.1783
Ti ×2 at 0.9518 0.2500 0.4319
Ti ×2 at 0.3852 0.7500 0.4823
Ti ×2 at 0.3891 0.7500 0.9876
Volume 56.0 Å³ per formula unit, formation energy 41 kJ/mol

---

PbMnBO4
Space group Pnma (No. 62), 28 atoms in the conventional cell
Cell: a = 6.773 Å, b = 5.925 Å, c = 8.517 Å
Mn ×4 at 0.0000 0.0000 0.5000
B ×4 at 0.7921 0.7500 0.7632
Pb ×4 at 0.5450 0.7500 0.3525
O ×4 at 0.8920 0.7500 0.3938
O ×4 at 0.7102 0.7500 0.9084
O ×8 at 0.8365 0.5470 0.6890
Volume 85.4 Å³ per formula unit, formation energy -1403 kJ/mol

---

RhZn
Space group Pm-3m (No. 221), 2 atoms in the conventional cell
Cell: a = 2.986 Å
Zn ×1 at 0.5000 0.5000 0.5000
Rh ×1 at 0.0000 0.0000 0.0000
Volume 26.6 Å³ per formula unit, formation energy -82 kJ/mol